# Mixtures of solids and their lowest-energy products at 0 K (computed, machine-learned potential)

Nd2Se3 + 2 Pm -> Nd + NdSe + 2 PmSe   -47 ± 6 kcal/mol
SnO2 + Co: no products of lower energy found
PF5 + ScF3: no products of lower energy found
Sm2Se3 + Ce -> CeSe + 2 SmSe   -57 ± 5 kcal/mol
Mn3N2 + 2 Sm -> 3 Mn + 2 SmN   -112 ± 14 kcal/mol
3 MnSe + 2 Sc -> 3 Mn + Sc2Se3   -95 ± 7 kcal/mol